## Polymorphs of SmEr3 (calculated, ±3 kJ/mol)

a) I4/mmm, 121.6 Å³ per formula unit, relative energy 9.3 kJ/mol; a = 4.960 Å, c = 9.886 Å
   Sm (0.500, 0.500, 0.500): 12 Er at 3.50 Å
   Er (0.500, 0.000, 0.750): 4 Sm at 3.50 Å, 8 Er at 3.50 Å
   Er (0.000, 0.000, 0.500): 8 Er at 3.50 Å, 4 Sm at 3.51 Å
b) P6_3/mmc, 122.7 Å³ per formula unit, relative energy 0.0 kJ/mol; a = 7.091 Å, c = 5.633 Å
   Sm (0.333, 0.667, 0.750): 12 Er at 3.49–3.55 Å
   Er (0.166, 0.331, 0.250): 8 Er at 3.47–3.57 Å, 4 Sm at 3.49–3.55 Å

---

## Polymorphs of SmEu2SbO6 (±7 meV/atom)

a) Pn-3, 143.9 Å³ per formula unit, energy above the lowest 0 meV/atom; a = 8.317 Å; origin choice 2
   Sm (0.000, 0.000, 0.000): 6 O at 2.26 Å
   Eu (0.250, 0.250, 0.250): 12 O at 2.94 Å
   Eu (0.750, 0.750, 0.250): 8 O at 2.54–3.01 Å
   Sb (0.500, 0.500, 0.500): 6 O at 1.98 Å
   O (0.969, 0.037, 0.268): 1 Sb at 1.98 Å, 1 Sm at 2.26 Å, 3 Eu at 2.54–3.01 Å
b) Fm-3m, 146.2 Å³ per formula unit, energy above the lowest 44 meV/atom; a = 8.362 Å
   Sm (0.000, 0.000, 0.000): 6 O at 2.22 Å
   Eu (0.250, 0.250, 0.750): 12 O at 2.96 Å
   Sb (0.500, 0.500, 0.500): 6 O at 1.96 Å
   O (0.234, 0.500, 0.000): 1 Sb at 1.96 Å, 1 Sm at 2.22 Å, 4 Eu at 2.96 Å

---

## Polymorphs of SmF3 (±0.6 kcal/mol)

A) Pnma, 50.9 Å³ per formula unit, energy above the lowest 0.0 kcal/mol
   Sm: 9 F at 2.35–2.46 Å
   F: 3 Sm at 2.36–2.46 Å
   F: 3 Sm at 2.35–2.37 Å
B) P3c1, 48.7 Å³ per formula unit, energy above the lowest 0.6 kcal/mol
   Sm: 11 F at 2.31–3.00 Å
   F: 3 Sm at 2.31 Å
   F: 3 Sm at 2.35 Å
   F: 3 Sm at 2.35 Å
   F: 4 Sm at 2.37–3.00 Å
   F: 4 Sm at 2.36–2.75 Å

---

## Polymorphs of SmFe12 (±8 kJ/mol)

A) I4/mmm, 173.9 Å³ per formula unit, energy above the lowest 271.8 kJ/mol; a = 8.962 Å, c = 4.331 Å
   Sm (0.500, 0.500, 0.500): 24 Fe at 2.83–4.12 Å, 2 Sm at 4.33 Å
   Fe (0.000, 0.768, 0.500): 12 Fe at 2.48–2.95 Å, 2 Sm at 3.00 Å
   Fe (0.223, 0.223, 0.000): 14 Fe at 2.27–3.39 Å, 3 Sm at 2.83–4.12 Å
   Fe (0.000, 0.367, 0.000): 15 Fe at 2.38–3.39 Å, 1 Sm at 3.29 Å
B) I4/mmm, 170.4 Å³ per formula unit, energy above the lowest 0.0 kJ/mol; a = 8.495 Å, c = 4.723 Å
   Sm (0.000, 0.000, 0.000): 20 Fe at 3.05–3.23 Å, 2 Sm at 4.72 Å
   Fe (0.250, 0.250, 0.750): 10 Fe at 2.36–2.60 Å, 2 Sm at 3.23 Å
   Fe (0.500, 0.859, 0.500): 13 Fe at 2.39–2.91 Å, 1 Sm at 3.05 Å
   Fe (0.500, 0.272, 0.000): 10 Fe at 2.44–2.73 Å, 2 Sm at 3.05 Å